Relaxed crystal structures (calculated, from a machine-learned potential, ±0.03 eV/atom)

Ca2Pt3O8
Space group R-3m (No. 166), 39 atoms in the conventional cell
Cell: a = 6.176 Å, c = 15.346 Å
Ca ×6 at 0.6667 0.3333 0.1877
Pt ×9 at 0.5000 0.5000 0.0000
O ×6 at 0.3333 0.6667 0.2700
O ×18 at 0.8508 0.7016 0.2623
Volume 169.0 Å³ per formula unit, formation energy -1.533 eV/atom

CaPt3O4
Space group Pm-3n (No. 223), 16 atoms in the conventional cell
Cell: a = 5.767 Å
Ca ×2 at 0.0000 0.0000 0.0000
Pt ×6 at 0.0000 0.5000 0.2500
O ×8 at 0.2500 0.2500 0.2500
Volume 95.9 Å³ per formula unit, formation energy -1.195 eV/atom

CaPtO3
Space group Cmcm (No. 63), 20 atoms in the conventional cell
Cell: a = 3.114 Å, b = 9.876 Å, c = 7.319 Å
Ca ×4 at 0.0000 0.2500 0.2500
Pt ×4 at 0.0000 0.0000 0.5000
O ×8 at 0.5000 0.1285 0.0481
O ×4 at 0.5000 0.4179 0.2500
Volume 56.3 Å³ per formula unit, formation energy -1.798 eV/atom

Rb2Ca2S3O12
Space group P2_13 (No. 198), 76 atoms in the conventional cell
Cell: a = 10.538 Å
Rb ×4 at 0.5500 0.4500 0.9500
Rb ×4 at 0.6850 0.1850 0.3150
Ca ×4 at 0.1698 0.6698 0.8302
Ca ×4 at 0.4097 0.0903 0.9097
S ×12 at 0.6247 0.5097 0.2750
O ×12 at 0.4097 0.1415 0.2543
O ×12 at 0.0358 0.8141 0.2219
O ×12 at 0.9056 0.8264 0.4997
O ×12 at 0.0118 0.0710 0.7398
Volume 292.6 Å³ per formula unit, formation energy -2.371 eV/atom

Rb4CaSe4O14
Space group P1 (No. 1), 23 atoms in the conventional cell
Cell: a = 7.573 Å, b = 7.643 Å, c = 8.102 Å, α = 65.26 °, β = 83.41 °, γ = 84.94 °
Rb ×1 at 0.2954 0.4128 0.7245
Rb ×1 at 0.1310 0.1624 0.3565
Rb ×1 at 0.5861 0.4625 0.2784
Rb ×1 at 0.0169 0.7942 0.8602
Ca ×1 at 0.7066 0.7641 0.5058
Se ×1 at 0.4831 0.9354 0.7374
Se ×1 at 0.0746 0.7193 0.3068
Se ×1 at 0.6034 0.0828 0.1429
Se ×1 at 0.8378 0.3012 0.7884
O ×1 at 0.7073 0.9136 0.6936
O ×1 at 0.8823 0.6624 0.2685
O ×1 at 0.4590 0.2604 0.0751
O ×1 at 0.8991 0.4063 0.9069
O ×1 at 0.4205 0.7725 0.6639
O ×1 at 0.2220 0.5428 0.3333
O ×1 at 0.7426 0.0994 0.2726
O ×1 at 0.6860 0.4259 0.6554
O ×1 at 0.4205 0.1465 0.5744
O ×1 at 0.0272 0.7442 0.5017
O ×1 at 0.5293 0.8689 0.2330
O ×1 at 0.9963 0.2121 0.6944
O ×1 at 0.1346 0.9209 0.1412
O ×1 at 0.7298 0.0893 0.9434
Volume 422.7 Å³ per formula unit, formation energy -1.527 eV/atom

Ca5Re2O12
Space group R-3c (No. 167), 342 atoms in the conventional cell
Cell: a = 9.507 Å, c = 54.405 Å
Ca ×36 at 0.0130 0.3196 0.5208
Ca ×36 at 0.3309 0.9567 0.4508
Ca ×12 at 0.6667 0.3333 0.4375
Ca ×6 at 0.6667 0.3333 0.5833
Re ×12 at 0.6667 0.3333 0.4944
Re ×18 at 0.0027 0.3333 0.5833
Re ×6 at 0.6667 0.3333 0.3333
O ×36 at 0.1661 0.0056 0.4807
O ×36 at 0.4734 0.9171 0.5841
O ×36 at 0.4744 0.1423 0.5575
O ×36 at 0.7910 0.1423 0.4405
O ×36 at 0.5981 0.4470 0.4728
O ×36 at 0.4799 0.2727 0.5116
Volume 236.6 Å³ per formula unit, formation energy -2.644 eV/atom

CaRe2O10
Space group Cc (No. 9), 104 atoms in the conventional cell
Cell: a = 18.814 Å, b = 6.807 Å, c = 14.009 Å, β = 112.28 °
Ca ×4 at 0.8117 0.8577 0.0294
Ca ×4 at 0.5242 0.1339 0.1516
Re ×4 at 0.7424 0.8903 0.2710
Re ×4 at 0.5947 0.8905 0.4118
Re ×4 at 0.9822 0.8759 0.5112
Re ×4 at 0.8482 0.3700 0.1634
O ×4 at 0.6883 0.9790 0.4642
O ×4 at 0.6463 0.9577 0.2171
O ×4 at 0.9486 0.9051 0.0496
O ×4 at 0.9779 0.9264 0.2439
O ×4 at 0.5939 0.6677 0.3554
O ×4 at 0.8851 0.5881 0.1293
O ×4 at 0.6223 0.4246 0.1992
O ×4 at 0.7574 0.4131 0.1583
O ×4 at 0.9050 0.2987 0.2853
O ×4 at 0.8429 0.1832 0.0764
O ×4 at 0.5582 0.1328 0.0079
O ×4 at 0.5394 0.0561 0.3196
O ×4 at 0.7517 0.6736 0.3359
O ×4 at 0.7793 0.8688 0.1751
O ×4 at 0.7909 0.0735 0.3577
O ×4 at 0.9213 0.8045 0.3912
O ×4 at 0.5710 0.4166 0.5083
O ×4 at 0.9917 0.3096 0.1003
O ×4 at 0.6993 0.3363 0.3898
O ×4 at 0.8671 0.4245 0.4424
Volume 207.5 Å³ per formula unit, formation energy -1.298 eV/atom

Ca11Re4O24
Space group I4_1 (No. 80), 156 atoms in the conventional cell
Cell: a = 11.010 Å, c = 16.136 Å
Ca ×4 at 0.0000 0.0000 0.1292
Ca ×4 at 0.5000 0.5000 0.1226
Ca ×4 at 0.5000 0.5000 0.3325
Ca ×8 at 0.7180 0.0186 0.0429
Ca ×8 at 0.2212 0.0183 0.4573
Ca ×8 at 0.2685 0.3017 0.3874
Ca ×8 at 0.2998 0.7326 0.3664
Re ×8 at 0.2515 0.0008 0.2501
Re ×8 at 0.9999 0.7585 0.0010
O ×8 at 0.8971 0.3145 0.4207
O ×8 at 0.3967 0.6171 0.0209
O ×8 at 0.4165 0.8297 0.0842
O ×8 at 0.1177 0.1034 0.2298
O ×8 at 0.3312 0.0864 0.1658
O ×8 at 0.3172 0.1078 0.3274
O ×8 at 0.2910 0.5130 0.3670
O ×8 at 0.8556 0.1638 0.0097
O ×8 at 0.5123 0.6967 0.3854
O ×8 at 0.6136 0.3923 0.2189
O ×8 at 0.1129 0.1170 0.0352
O ×8 at 0.6309 0.8461 0.4908
Volume 489.0 Å³ per formula unit, formation energy -2.689 eV/atom

Relaxed crystal structure (±0.7 kcal/mol per atom)

Ca3ReO6
Space group P2_1/c (No. 14), 20 atoms in the conventional cell
Cell: a = 5.484 Å, b = 5.797 Å, c = 9.656 Å, β = 124.18 °
Ca ×4 at 0.7402 0.4405 0.2530; neighbours 8 O at 2.30–2.93 Å
Ca ×2 at 0.0000 0.5000 0.0000; neighbours 6 O at 2.29 Å
Re ×2 at 0.5000 0.0000 0.0000; neighbours 6 O at 1.86–1.95 Å
O ×4 at 0.8399 0.4440 0.7267; neighbours 1 Re at 1.95 Å, 3 Ca at 2.29–2.34 Å
O ×4 at 0.5983 0.2205 0.4285; neighbours 1 Re at 1.95 Å, 4 Ca at 2.29–2.93 Å
O ×4 at 0.7335 0.8296 0.9533; neighbours 1 Re at 1.86 Å, 4 Ca at 2.29–2.76 Å
Volume 127.0 Å³ per formula unit, formation energy -629 kcal/mol